Crystal structures (computed, from a machine-learned potential, ±5 kJ/mol per atom)

### K2CrH2Cl5O
Space group Pnma (No. 62), 44 atoms in the conventional cell
Cell: a = 13.360 Å, b = 9.308 Å, c = 7.148 Å
K ×8 at 0.1498 0.5025 0.1360; neighbours 9 Cl at 3.20–3.59 Å
Cr ×4 at 0.1079 0.2500 0.6960; neighbours 1 O at 2.00 Å, 5 Cl at 2.32–2.35 Å
H ×8 at 0.9635 0.3345 0.4682; neighbours 1 O at 0.97 Å
Cl ×8 at 0.1027 0.5008 0.6940; neighbours 1 Cr at 2.34 Å, 3 K at 3.22–3.59 Å
Cl ×4 at 0.2074 0.2500 0.4260; neighbours 1 Cr at 2.34 Å, 4 K at 3.23–3.35 Å
Cl ×4 at 0.2492 0.2500 0.8837; neighbours 1 Cr at 2.32 Å, 4 K at 3.20–3.25 Å
Cl ×4 at 0.0071 0.2500 0.9662; neighbours 1 Cr at 2.35 Å, 4 K at 3.20–3.26 Å
O ×4 at 0.9833 0.2500 0.5397; neighbours 2 H at 0.97 Å, 1 Cr at 2.00 Å
Volume 222.2 Å³ per formula unit, formation energy −1808 kJ/mol

### Zr2TcCu
Space group P4/mmm (No. 123), 4 atoms in the conventional cell
Cell: a = 4.571 Å, c = 3.306 Å
Zr ×2 at 0.0000 0.5000 0.0000; neighbours 4 Cu at 2.82 Å, 4 Tc at 2.82 Å, 6 Zr at 3.23–3.31 Å
Cu ×1 at 0.5000 0.5000 0.5000; neighbours 8 Zr at 2.82 Å, 4 Tc at 3.23 Å
Tc ×1 at 0.0000 0.0000 0.5000; neighbours 8 Zr at 2.82 Å, 4 Cu at 3.23 Å, 2 Tc at 3.31 Å
Volume 69.1 Å³ per formula unit, formation energy −105 kJ/mol

### FeO2
Space group Cm (No. 8), 72 atoms in the conventional cell
Cell: a = 8.990 Å, b = 5.595 Å, c = 14.771 Å, β = 107.33 °
Fe ×4 at 0.4134 0.2479 0.8291; neighbours 6 O at 1.83–1.93 Å
Fe ×2 at 0.5762 0.0000 0.6680; neighbours 6 O at 1.85–2.07 Å
Fe ×2 at 0.0316 0.0000 0.9985; neighbours 6 O at 1.79–1.91 Å
Fe ×4 at 0.2442 0.7496 0.5027; neighbours 6 O at 1.85–2.04 Å
Fe ×2 at 0.4163 0.5000 0.3394; neighbours 6 O at 1.85–2.03 Å
Fe ×4 at 0.0818 0.2570 0.1748; neighbours 6 O at 1.79–2.09 Å
Fe ×2 at 0.0733 0.0000 0.6671; neighbours 6 O at 1.84–2.11 Å
Fe ×2 at 0.9096 0.5000 0.3361; neighbours 6 O at 1.85–2.06 Å
Fe ×2 at 0.7246 0.0000 0.9934; neighbours 6 O at 1.90–2.17 Å
O ×4 at 0.3680 0.2801 0.9415; neighbours 3 Fe at 1.83–2.09 Å
O ×2 at 0.2862 0.5000 0.7747; neighbours 3 Fe at 1.84–2.07 Å
O ×2 at 0.0606 0.0000 0.8824; neighbours 3 Fe at 1.81–1.93 Å
O ×4 at 0.1478 0.7510 0.6112; neighbours 3 Fe at 1.84–2.04 Å
O ×2 at 0.2816 0.0000 0.7802; neighbours 3 Fe at 1.83–2.11 Å
O ×2 at 0.1160 0.0000 0.4453; neighbours 3 Fe at 1.85–2.00 Å
O ×4 at 0.5003 0.7508 0.7257; neighbours 3 Fe at 1.87–1.91 Å
O ×2 at 0.5529 0.0000 0.8804; neighbours 3 Fe at 1.87–1.91 Å
O ×2 at 0.3722 0.0000 0.5604; neighbours 3 Fe at 1.85–2.04 Å
O ×4 at 0.4848 0.7490 0.2796; neighbours 3 Fe at 1.85–1.99 Å
O ×2 at 0.1159 0.5000 0.4452; neighbours 3 Fe at 1.85–2.06 Å
O ×4 at 0.8413 0.7503 0.3952; neighbours 3 Fe at 1.85–2.03 Å
O ×2 at 0.9565 0.5000 0.1215; neighbours 2 Fe at 1.79 Å
O ×2 at 0.3720 0.5000 0.5606; neighbours 3 Fe at 1.85–2.01 Å
O ×2 at 0.2174 0.5000 0.2284; neighbours 3 Fe at 1.84–2.03 Å
O ×2 at 0.4481 0.5000 0.1025; neighbours 4 Fe at 1.90–2.17 Å
O ×4 at 0.1580 0.7610 0.0543; neighbours 3 Fe at 1.79–2.09 Å
O ×2 at 0.2068 0.0000 0.2286; neighbours 3 Fe at 1.85–2.03 Å
Volume 29.6 Å³ per formula unit, formation energy −360 kJ/mol

---

Crystal structures (±0.05 eV per atom)

CuGe2P3
Space group Cm (No. 8), 24 atoms in the conventional cell
Cell: a = 19.537 Å, b = 3.756 Å, c = 6.584 Å, β = 109.11 °
Cu ×2 at 0.0789 0.5000 0.4307; neighbours 4 P at 2.24–2.26 Å
Cu ×2 at 0.2448 0.5000 0.2559; neighbours 4 P at 2.24–2.28 Å
Ge ×2 at 0.0918 0.0000 0.9318; neighbours 4 P at 2.29–2.46 Å
Ge ×2 at 0.4025 0.0000 0.5777; neighbours 4 P at 2.26–2.40 Å
Ge ×2 at 0.2441 0.0000 0.7445; neighbours 4 P at 2.29–2.36 Å
Ge ×2 at 0.4077 0.5000 0.0842; neighbours 4 P at 2.31–2.41 Å
P ×2 at 0.1214 0.5000 0.1500; neighbours 2 Cu at 2.26–2.28 Å, 2 Ge at 2.32 Å
P ×2 at 0.2801 0.0000 0.4470; neighbours 2 Cu at 2.24 Å, 2 Ge at 2.26–2.29 Å
P ×2 at 0.1192 0.0000 0.6192; neighbours 2 Cu at 2.25 Å, 2 Ge at 2.29–2.31 Å
P ×2 at 0.4587 0.5000 0.7967; neighbours 4 Ge at 2.40–2.46 Å
P ×2 at 0.2828 0.5000 0.9702; neighbours 1 Cu at 2.24 Å, 3 Ge at 2.31–2.36 Å
P ×2 at 0.4575 0.0000 0.3047; neighbours 1 Cu at 2.24 Å, 3 Ge at 2.38 Å
Volume 114.1 Å³ per formula unit, formation energy −0.35 eV per formula unit

BaFe4Ti2O11
Space group C2/c (No. 15), 72 atoms in the conventional cell
Cell: a = 5.840 Å, b = 10.119 Å, c = 13.372 Å, β = 90.23 °
Ba ×4 at 0.5000 0.1671 0.7500; neighbours 12 O at 2.79–2.93 Å
Ti ×4 at 0.0000 0.5000 0.0000; neighbours 6 O at 1.94–1.99 Å
Ti ×4 at 0.2500 0.2500 0.0000; neighbours 6 O at 1.93–1.98 Å
Fe ×4 at 0.5000 0.1666 0.2500; neighbours 5 O at 1.85–2.25 Å
Fe ×8 at 0.4947 0.4988 0.8531; neighbours 6 O at 1.97–2.07 Å
Fe ×4 at 0.7500 0.2500 0.0000; neighbours 6 O at 1.98–2.05 Å
O ×8 at 0.5073 0.1640 0.4186; neighbours 2 Ti at 1.98 Å, 2 Fe at 2.05–2.25 Å
O ×4 at 0.0000 0.1509 0.7500; neighbours 3 Fe at 1.85–2.07 Å, 2 Ba at 2.92 Å
O ×8 at 0.7260 0.4247 0.7515; neighbours 3 Fe at 1.85–2.06 Å, 2 Ba at 2.92 Å
O ×8 at 0.4935 0.3263 0.9212; neighbours 1 Ti at 1.93 Å, 2 Fe at 1.97–1.98 Å, 1 Ba at 2.80 Å
O ×8 at 0.7358 0.0840 0.9210; neighbours 1 Ti at 1.94 Å, 2 Fe at 1.97–1.99 Å, 1 Ba at 2.79 Å
O ×8 at 0.2625 0.0878 0.9215; neighbours 2 Ti at 1.95 Å, 1 Fe at 2.02 Å, 1 Ba at 2.80 Å
Volume 197.6 Å³ per formula unit, formation energy −43.96 eV per formula unit

PrPt2B2C
Space group I4/mmm (No. 139), 12 atoms in the conventional cell
Cell: a = 3.809 Å, c = 10.749 Å
Pr ×2 at 0.5000 0.5000 0.5000; neighbours 4 C at 2.69 Å, 8 B at 3.07 Å, 8 Pt at 3.29 Å, 4 Pr at 3.81 Å
B ×4 at 0.5000 0.5000 0.1374; neighbours 1 C at 1.48 Å, 4 Pt at 2.26 Å, 4 Pr at 3.07 Å
Pt ×4 at 0.0000 0.5000 0.2500; neighbours 4 B at 2.26 Å, 4 Pt at 2.69 Å, 4 Pr at 3.29 Å
C ×2 at 0.0000 0.0000 0.5000; neighbours 2 B at 1.48 Å, 4 Pr at 2.69 Å
Volume 78.0 Å³ per formula unit, formation energy −3.95 eV per formula unit

NaNdGa4Se8
Space group Fddd (No. 70), 224 atoms in the conventional cell, origin choice 2
Cell: a = 12.662 Å, b = 20.871 Å, c = 20.935 Å
Na ×16 at 0.6250 0.3718 0.6250; neighbours 8 Se at 3.09–3.24 Å
Nd ×8 at 0.6250 0.1250 0.6250; neighbours 8 Se at 3.06–3.10 Å
Nd ×8 at 0.8750 0.8750 0.3750; neighbours 8 Se at 3.09 Å
Ga ×32 at 0.6244 0.2526 0.2600; neighbours 4 Se at 2.37–2.43 Å
Ga ×32 at 0.0845 0.2506 0.3052; neighbours 4 Se at 2.38–2.43 Å
Se ×32 at 0.7551 0.8376 0.4978; neighbours 2 Ga at 2.42 Å, 1 Nd at 3.09 Å, 1 Na at 3.24 Å
Se ×32 at 0.9969 0.4120 0.4979; neighbours 2 Ga at 2.41–2.43 Å, 1 Nd at 3.10 Å, 1 Na at 3.19 Å
Se ×32 at 0.4844 0.2490 0.4149; neighbours 2 Ga at 2.38–2.43 Å, 1 Nd at 3.09 Å, 1 Na at 3.11 Å
Se ×32 at 0.7538 0.4976 0.4080; neighbours 2 Ga at 2.37–2.42 Å, 1 Nd at 3.06 Å, 1 Na at 3.09 Å
Volume 345.8 Å³ per formula unit, formation energy −15.54 eV per formula unit

SrCaMn2O6
Space group P4/mmm (No. 123), 40 atoms in the conventional cell
Cell: a = 7.513 Å, c = 7.513 Å
Sr ×2 at 0.5000 0.0000 0.5000; neighbours 12 O at 2.66–2.69 Å
Sr ×1 at 0.0000 0.0000 0.5000; neighbours 12 O at 2.68 Å
Sr ×1 at 0.5000 0.5000 0.0000; neighbours 12 O at 2.65–2.67 Å
Ca ×2 at 0.5000 0.0000 0.0000; neighbours 12 O at 2.63–2.66 Å
Ca ×1 at 0.0000 0.0000 0.0000; neighbours 12 O at 2.63 Å
Ca ×1 at 0.5000 0.5000 0.5000; neighbours 12 O at 2.63–2.67 Å
Mn ×8 at 0.7500 0.2500 0.7515; neighbours 6 O at 1.87–1.89 Å
O ×8 at 0.7501 0.0000 0.7553; neighbours 2 Mn at 1.88 Å, 2 Ca at 2.63 Å, 2 Sr at 2.68 Å
O ×8 at 0.7502 0.5000 0.7516; neighbours 2 Mn at 1.88 Å, 2 Ca at 2.65–2.67 Å, 2 Sr at 2.65 Å
O ×4 at 0.7477 0.2523 0.5000; neighbours 2 Mn at 1.89 Å, 1 Ca at 2.63 Å, 3 Sr at 2.66–2.68 Å
O ×4 at 0.7517 0.2483 0.0000; neighbours 2 Mn at 1.87 Å, 3 Ca at 2.64–2.66 Å, 1 Sr at 2.67 Å
Volume 106.0 Å³ per formula unit, formation energy −24.97 eV per formula unit

Ba4CaZr5O15
Space group P4/mmm (No. 123), 25 atoms in the conventional cell
Cell: a = 4.166 Å, c = 20.823 Å
Ba ×2 at 0.0000 0.0000 0.8023; neighbours 12 O at 2.95–2.98 Å
Ba ×2 at 0.0000 0.0000 0.6007; neighbours 12 O at 2.95 Å
Ca ×1 at 0.0000 0.0000 0.0000; neighbours 12 O at 2.87–2.95 Å
Zr ×2 at 0.5000 0.5000 0.0970; neighbours 6 O at 2.02–2.11 Å
Zr ×2 at 0.5000 0.5000 0.7013; neighbours 6 O at 2.08 Å
Zr ×1 at 0.5000 0.5000 0.5000; neighbours 6 O at 2.08 Å
O ×1 at 0.5000 0.5000 0.0000; neighbours 2 Zr at 2.02 Å, 4 Ca at 2.95 Å
O ×2 at 0.5000 0.5000 0.8018; neighbours 2 Zr at 2.09 Å, 4 Ba at 2.95 Å
O ×2 at 0.5000 0.5000 0.6006; neighbours 2 Zr at 2.10 Å, 4 Ba at 2.95 Å
O ×4 at 0.0000 0.5000 0.9049; neighbours 2 Zr at 2.08 Å, 2 Ca at 2.87 Å, 2 Ba at 2.98 Å
O ×4 at 0.0000 0.5000 0.7014; neighbours 2 Zr at 2.08 Å, 4 Ba at 2.96 Å
O ×2 at 0.0000 0.5000 0.5000; neighbours 2 Zr at 2.08 Å, 4 Ba at 2.96 Å
Volume 361.4 Å³ per formula unit, formation energy −90.95 eV per formula unit

MgNd4
Space group I4/m (No. 87), 10 atoms in the conventional cell
Cell: a = 9.070 Å, c = 3.817 Å
Nd ×8 at 0.0860 0.2805 0.5000; neighbours 3 Mg at 3.27–4.25 Å, 11 Nd at 3.58–4.28 Å
Mg ×2 at 0.0000 0.0000 0.0000; neighbours 12 Nd at 3.27–4.25 Å
Volume 157.0 Å³ per formula unit, formation energy −0.11 eV per formula unit

PbGd2S4
Space group I-42d (No. 122), 28 atoms in the conventional cell
Cell: a = 8.480 Å, c = 8.448 Å
Gd ×8 at 0.3680 0.2500 0.1250; neighbours 8 S at 2.77–3.02 Å
Pb ×4 at 0.0000 0.5000 0.2500; neighbours 8 S at 2.90–3.08 Å
S ×16 at 0.8277 0.4251 0.5620; neighbours 4 Gd at 2.77–3.02 Å, 2 Pb at 2.90–3.08 Å
Volume 151.9 Å³ per formula unit, formation energy −12.66 eV per formula unit